# Crystal structures (calculated, ±0.05 eV/atom)

KSmS2O8
Space group P2_1/c (No. 14), 48 atoms in the conventional cell
Cell: a = 8.447 Å, b = 7.085 Å, c = 10.556 Å, β = 92.23 °
K ×4 at 0.4343 0.3542 0.1571; neighbours 10 O at 2.71–3.27 Å
Sm ×4 at 0.9420 0.1689 0.1510; neighbours 9 O at 2.40–2.60 Å
S ×4 at 0.1859 0.1657 0.3905; neighbours 4 O at 1.44–1.50 Å
S ×4 at 0.7228 0.3428 0.4103; neighbours 4 O at 1.44–1.50 Å
O ×4 at 0.8734 0.8227 0.4813; neighbours 1 S at 1.46 Å, 1 Sm at 2.40 Å, 1 K at 2.94 Å
O ×4 at 0.9003 0.5089 0.1784; neighbours 1 S at 1.50 Å, 2 Sm at 2.45–2.47 Å
O ×4 at 0.3549 0.1430 0.3929; neighbours 1 S at 1.44 Å, 3 K at 2.78–3.00 Å
O ×4 at 0.6952 0.2498 0.0329; neighbours 1 S at 1.48 Å, 1 Sm at 2.46 Å, 1 K at 2.71 Å
O ×4 at 0.8764 0.4445 0.4385; neighbours 1 S at 1.50 Å, 2 Sm at 2.43 Å
O ×4 at 0.6002 0.4720 0.3697; neighbours 1 S at 1.44 Å, 2 K at 2.73 Å
O ×4 at 0.8620 0.8342 0.1888; neighbours 1 S at 1.50 Å, 2 Sm at 2.50–2.60 Å, 1 K at 3.04 Å
O ×4 at 0.7501 0.1973 0.3127; neighbours 1 S at 1.48 Å, 1 Sm at 2.41 Å, 2 K at 2.91–3.27 Å
Volume 157.8 Å³ per formula unit, formation energy -2.370 eV/atom

Co2YO4
Space group C2/c (No. 15), 28 atoms in the conventional cell
Cell: a = 6.555 Å, b = 9.534 Å, c = 5.701 Å, β = 124.68 °
Y ×4 at 0.5000 0.8794 0.2500; neighbours 8 O at 2.20–2.57 Å
Co ×4 at 0.7500 0.7500 0.0000; neighbours 6 O at 1.94 Å
Co ×4 at 0.0000 0.0000 0.5000; neighbours 6 O at 1.96–2.26 Å
O ×8 at 0.5822 0.7311 0.5905; neighbours 3 Co at 1.94–2.26 Å, 2 Y at 2.21–2.57 Å
O ×8 at 0.7334 0.9512 0.0458; neighbours 3 Co at 1.95–2.20 Å, 2 Y at 2.20–2.49 Å
Volume 73.2 Å³ per formula unit, formation energy -2.182 eV/atom

CdNiFe4O8
Space group R3m (No. 160), 42 atoms in the conventional cell
Cell: a = 6.017 Å, c = 14.705 Å
Cd ×3 at 0.0000 0.0000 0.7524; neighbours 4 O at 2.09 Å
Fe ×3 at 0.0000 0.0000 0.9981; neighbours 4 O at 1.92–1.95 Å
Fe ×9 at 0.3290 0.1645 0.5412; neighbours 6 O at 1.96–2.10 Å
Ni ×3 at 0.0000 0.0000 0.3753; neighbours 6 O at 2.02–2.12 Å
O ×9 at 0.3202 0.1601 0.2868; neighbours 3 Fe at 1.92–2.07 Å, 1 Ni at 2.12 Å
O ×3 at 0.0000 0.0000 0.1306; neighbours 4 Fe at 1.95–2.10 Å
O ×9 at 0.7106 0.8553 0.4665; neighbours 2 Fe at 1.96 Å, 1 Ni at 2.02 Å, 1 Cd at 2.09 Å
O ×3 at 0.0000 0.0000 0.6102; neighbours 3 Fe at 1.99 Å, 1 Cd at 2.09 Å
Volume 153.7 Å³ per formula unit, formation energy -1.577 eV/atom

Li2FeF4
Space group P2_1/c (No. 14), 28 atoms in the conventional cell
Cell: a = 5.719 Å, b = 5.622 Å, c = 10.009 Å, β = 103.45 °
Li ×4 at 0.6111 0.1860 0.8037; neighbours 4 F at 1.82–1.91 Å
Li ×4 at 0.6978 0.9020 0.5541; neighbours 4 F at 1.78–1.91 Å
Fe ×4 at 0.1151 0.8782 0.8801; neighbours 6 F at 1.96–2.18 Å
F ×4 at 0.1223 0.1887 0.0071; neighbours 1 Li at 1.78 Å, 2 Fe at 1.99–2.15 Å
F ×4 at 0.6397 0.4785 0.7165; neighbours 2 Li at 1.82–1.89 Å, 1 Fe at 1.96 Å
F ×4 at 0.6226 0.1967 0.4750; neighbours 3 Li at 1.82–1.87 Å, 1 Fe at 2.09 Å
F ×4 at 0.8519 0.0453 0.7253; neighbours 2 Li at 1.91 Å, 2 Fe at 2.11–2.18 Å
Volume 78.3 Å³ per formula unit, formation energy -2.830 eV/atom

CaTi2S5
Space group Pmmn (No. 59), 16 atoms in the conventional cell, origin choice 2
Cell: a = 4.148 Å, b = 14.523 Å, c = 6.078 Å
Ca ×2 at 0.2500 0.7500 0.8925; neighbours 8 S at 2.88–3.10 Å
Ti ×4 at 0.7500 0.5977 0.4200; neighbours 5 S at 2.15–2.48 Å
S ×2 at 0.2500 0.2500 0.4355; neighbours 2 Ti at 2.38 Å, 2 Ca at 2.88 Å
S ×4 at 0.2500 0.5725 0.6080; neighbours 3 Ti at 2.40–2.48 Å, 1 Ca at 3.10 Å
S ×4 at 0.7500 0.8710 0.0735; neighbours 1 Ti at 2.15 Å, 2 Ca at 2.93 Å
Volume 183.0 Å³ per formula unit, formation energy -1.518 eV/atom

SiS4
Space group P-1 (No. 2), 10 atoms in the conventional cell
Cell: a = 4.690 Å, b = 6.281 Å, c = 7.941 Å, α = 77.25 °, β = 81.46 °, γ = 83.69 °
Si ×2 at 0.8446 0.3483 0.7105; neighbours 4 S at 2.12–2.16 Å
S ×2 at 0.4597 0.3039 0.8980; neighbours 1 S at 2.09 Å, 1 Si at 2.16 Å
S ×2 at 0.7805 0.8663 0.2225; neighbours 1 S at 2.09 Å, 1 Si at 2.15 Å
S ×2 at 0.7319 0.2578 0.4860; neighbours 1 S at 2.09 Å, 1 Si at 2.14 Å
S ×2 at 0.8909 0.6861 0.6889; neighbours 1 S at 2.09 Å, 1 Si at 2.12 Å
Volume 112.4 Å³ per formula unit, formation energy -0.351 eV/atom

Nb39C34
Space group P-3m1 (No. 164), 73 atoms in the conventional cell
Cell: a = 3.149 Å, c = 99.473 Å
Nb ×2 at 0.3333 0.6667 0.8618; neighbours 3 C at 2.16 Å, 12 Nb at 3.06–3.15 Å
Nb ×2 at 0.0000 0.0000 0.8874; neighbours 3 C at 2.16 Å, 12 Nb at 3.08–3.15 Å
Nb ×2 at 0.6667 0.3333 0.9124; neighbours 6 C at 2.24 Å, 12 Nb at 3.08–3.15 Å
Nb ×2 at 0.0000 0.0000 0.9630; neighbours 3 C at 2.18 Å, 12 Nb at 3.02–3.15 Å
Nb ×2 at 0.3333 0.6667 0.9374; neighbours 3 C at 2.16 Å, 12 Nb at 3.08–3.15 Å
Nb ×2 at 0.6667 0.3333 0.9872; neighbours 3 C at 2.18 Å, 12 Nb at 3.02–3.15 Å
Nb ×2 at 0.0000 0.0000 0.1893; neighbours 6 C at 2.21–2.24 Å, 12 Nb at 3.13–3.19 Å
Nb ×2 at 0.3333 0.6667 0.1629; neighbours 6 C at 2.23 Å, 12 Nb at 3.06–3.19 Å
Nb ×2 at 0.6667 0.3333 0.2150; neighbours 6 C at 2.23 Å, 12 Nb at 3.13–3.17 Å
Nb ×2 at 0.3333 0.6667 0.2410; neighbours 6 C at 2.23 Å, 12 Nb at 3.15–3.17 Å
Nb ×2 at 0.0000 0.0000 0.2669; neighbours 6 C at 2.23 Å, 12 Nb at 3.15 Å
Nb ×2 at 0.6667 0.3333 0.2928; neighbours 6 C at 2.23 Å, 12 Nb at 3.15 Å
Nb ×2 at 0.0000 0.0000 0.3446; neighbours 6 C at 2.23 Å, 12 Nb at 3.15 Å
Nb ×2 at 0.3333 0.6667 0.3187; neighbours 6 C at 2.23 Å, 12 Nb at 3.15 Å
Nb ×2 at 0.3333 0.6667 0.3964; neighbours 6 C at 2.23 Å, 12 Nb at 3.15 Å
Nb ×2 at 0.6667 0.3333 0.3705; neighbours 6 C at 2.23 Å, 12 Nb at 3.15 Å
Nb ×2 at 0.0000 0.0000 0.4223; neighbours 6 C at 2.23 Å, 12 Nb at 3.15 Å
Nb ×2 at 0.6667 0.3333 0.4482; neighbours 6 C at 2.23 Å, 12 Nb at 3.15 Å
Nb ×2 at 0.3333 0.6667 0.4741; neighbours 6 C at 2.23 Å, 12 Nb at 3.15 Å
Nb ×1 at 0.0000 0.0000 0.5000; neighbours 6 C at 2.23 Å, 12 Nb at 3.15 Å
C ×2 at 0.3333 0.6667 0.8992; neighbours 6 Nb at 2.16–2.25 Å
C ×2 at 0.0000 0.0000 0.9256; neighbours 6 Nb at 2.16–2.24 Å
C ×2 at 0.3333 0.6667 0.9751; neighbours 6 Nb at 2.18 Å
C ×2 at 0.0000 0.0000 0.1500; neighbours 6 Nb at 2.16–2.23 Å
C ×2 at 0.6667 0.3333 0.1762; neighbours 6 Nb at 2.24 Å
C ×2 at 0.3333 0.6667 0.2021; neighbours 6 Nb at 2.21 Å
C ×2 at 0.0000 0.0000 0.2281; neighbours 6 Nb at 2.23 Å
C ×2 at 0.6667 0.3333 0.2539; neighbours 6 Nb at 2.23 Å
C ×2 at 0.3333 0.6667 0.2799; neighbours 6 Nb at 2.23 Å
C ×2 at 0.0000 0.0000 0.3058; neighbours 6 Nb at 2.23 Å
C ×2 at 0.6667 0.3333 0.3317; neighbours 6 Nb at 2.23 Å
C ×2 at 0.3333 0.6667 0.3576; neighbours 6 Nb at 2.23 Å
C ×2 at 0.0000 0.0000 0.3835; neighbours 6 Nb at 2.23 Å
C ×2 at 0.6667 0.3333 0.4094; neighbours 6 Nb at 2.23 Å
C ×2 at 0.3333 0.6667 0.4353; neighbours 6 Nb at 2.23 Å
C ×2 at 0.0000 0.0000 0.4612; neighbours 6 Nb at 2.23 Å
C ×2 at 0.6667 0.3333 0.4871; neighbours 6 Nb at 2.23 Å
Volume 854.3 Å³ per formula unit, formation energy -0.647 eV/atom

CeCd2
Space group P6/mmm (No. 191), 3 atoms in the conventional cell
Cell: a = 5.049 Å, c = 3.423 Å
Ce ×1 at 0.0000 0.0000 0.0000; neighbours 12 Cd at 3.38 Å, 8 Ce at 3.42–5.05 Å
Cd ×2 at 0.6667 0.3333 0.5000; neighbours 5 Cd at 2.91–3.42 Å, 6 Ce at 3.38 Å
Volume 75.6 Å³ per formula unit, formation energy -0.376 eV/atom